## Crystal structures (computed, from a machine-learned potential, ±0.05 eV per atom)

### Dy18MnFe2Bi6
Space group Amm2 (No. 38), 54 atoms in the conventional cell
Cell: a = 4.147 Å, b = 42.706 Å, c = 8.212 Å
Dy ×2 at 0.0000 0.0000 0.7624; neighbours 2 Mn at 2.85 Å, 2 Bi at 3.21 Å, 10 Dy at 3.38–4.15 Å
Dy ×4 at 0.0000 0.8332 0.2665; neighbours 2 Fe at 2.83 Å, 2 Bi at 3.22 Å, 10 Dy at 3.32–4.15 Å
Dy ×4 at 0.0000 0.8721 0.6166; neighbours 2 Fe at 2.82 Å, 2 Bi at 3.22 Å, 10 Dy at 3.32–4.15 Å
Dy ×4 at 0.0000 0.7057 0.1165; neighbours 2 Fe at 2.82 Å, 2 Bi at 3.22 Å, 10 Dy at 3.32–4.15 Å
Dy ×4 at 0.0000 0.5397 0.6191; neighbours 2 Mn at 2.85 Å, 2 Bi at 3.21 Å, 10 Dy at 3.38–4.15 Å
Dy ×2 at 0.5000 0.5000 0.8982; neighbours 1 Mn at 3.27 Å, 4 Bi at 3.27 Å, 12 Dy at 3.52–4.38 Å
Dy ×4 at 0.5000 0.8331 0.8959; neighbours 1 Fe at 3.25 Å, 4 Bi at 3.26 Å, 12 Dy at 3.51–4.36 Å
Dy ×4 at 0.5000 0.9335 0.8017; neighbours 4 Bi at 3.26 Å, 1 Mn at 3.27 Å, 12 Dy at 3.52–4.36 Å
Dy ×4 at 0.5000 0.7673 0.3017; neighbours 1 Fe at 3.25 Å, 4 Bi at 3.26 Å, 12 Dy at 3.51–4.36 Å
Dy ×4 at 0.5000 0.6009 0.8015; neighbours 1 Fe at 3.25 Å, 4 Bi at 3.26 Å, 12 Dy at 3.51–4.38 Å
Mn ×2 at 0.5000 0.5000 0.5003; neighbours 9 Dy at 2.85–3.27 Å
Fe ×4 at 0.5000 0.8332 0.5002; neighbours 9 Dy at 2.82–3.25 Å
Bi ×4 at 0.0000 0.8885 0.9997; neighbours 9 Dy at 3.22–3.26 Å
Bi ×4 at 0.0000 0.7223 0.4998; neighbours 9 Dy at 3.22–3.26 Å
Bi ×4 at 0.0000 0.5559 0.0005; neighbours 9 Dy at 3.21–3.27 Å
Volume 727.2 Å³ per formula unit, formation energy -14.57 eV per formula unit

### DyBi2IO4
Space group P4/mmm (No. 123), 8 atoms in the conventional cell
Cell: a = 3.890 Å, c = 9.487 Å
Dy ×1 at 0.0000 0.0000 0.0000; neighbours 8 O at 2.38 Å
Bi ×2 at 0.5000 0.5000 0.2594; neighbours 4 O at 2.23 Å, 4 I at 3.57 Å
I ×1 at 0.0000 0.0000 0.5000; neighbours 8 Bi at 3.57 Å
O ×4 at 0.5000 0.0000 0.8558; neighbours 2 Bi at 2.23 Å, 2 Dy at 2.38 Å
Volume 143.6 Å³ per formula unit, formation energy -16.42 eV per formula unit